Crystal structures (computed, machine-learned potential, ±0.05 eV per atom)

Na3NSO8
Space group P2_1/m (No. 11), 26 atoms in the conventional cell
Cell: a = 5.173 Å, b = 6.847 Å, c = 9.177 Å, β = 94.60 °
Na ×4 at 0.7736 0.4977 0.2578
Na ×2 at 0.7123 0.2500 0.8987
S ×2 at 0.7716 0.7500 0.9144
N ×2 at 0.6918 0.2500 0.5784
O ×4 at 0.6378 0.5746 0.8565
O ×2 at 0.7799 0.7500 0.0764
O ×2 at 0.9564 0.2500 0.1270
O ×2 at 0.4880 0.2500 0.6431
O ×2 at 0.1648 0.2500 0.4141
O ×2 at 0.6800 0.2500 0.4425
O ×2 at 0.0948 0.7500 0.3474
Volume 162.0 Å³ per formula unit, formation energy −16.88 eV per formula unit

NaNSeO6
Space group P-1 (No. 2), 36 atoms in the conventional cell
Cell: a = 6.935 Å, b = 7.147 Å, c = 12.443 Å, α = 73.58 °, β = 83.84 °, γ = 75.89 °
Na ×2 at 0.6999 0.3218 0.4857
Na ×2 at 0.2841 0.9401 0.0502
Se ×2 at 0.4040 0.4366 0.8776
Se ×2 at 0.7729 0.7669 0.5482
N ×2 at 0.2037 0.1391 0.7345
N ×2 at 0.2593 0.1424 0.2571
O ×2 at 0.6347 0.4103 0.9060
O ×2 at 0.0411 0.2061 0.7400
O ×2 at 0.3646 0.2083 0.9192
O ×2 at 0.6515 0.8675 0.8264
O ×2 at 0.9889 0.6360 0.5882
O ×2 at 0.6298 0.7882 0.6758
O ×2 at 0.6424 0.6536 0.4997
O ×2 at 0.7683 0.9922 0.4743
O ×2 at 0.5467 0.5609 0.2900
O ×2 at 0.0410 0.9185 0.8925
O ×2 at 0.7799 0.1044 0.1417
O ×2 at 0.6074 0.2966 0.7020
Volume 143.3 Å³ per formula unit, formation energy −5.27 eV per formula unit

Na3W6N2O31
Space group P1 (No. 1), 42 atoms in the conventional cell
Cell: a = 8.438 Å, b = 8.620 Å, c = 10.101 Å, α = 108.89 °, β = 112.64 °, γ = 94.91 °
Na ×1 at 0.6915 0.5319 0.0734
Na ×1 at 0.7738 0.0258 0.0260
Na ×1 at 0.2315 0.8627 0.9623
W ×1 at 0.4409 0.6858 0.3319
W ×1 at 0.5262 0.3268 0.6582
W ×1 at 0.5522 0.2063 0.3165
W ×1 at 0.4301 0.7076 0.6742
W ×1 at 0.7709 0.6025 0.6285
W ×1 at 0.2094 0.3590 0.3741
N ×1 at 0.9713 0.7835 0.0865
N ×1 at 0.1665 0.2522 0.9199
O ×1 at 0.9278 0.6555 0.3552
O ×1 at 0.8878 0.0959 0.4390
O ×1 at 0.4871 0.5122 0.1795
O ×1 at 0.5112 0.5428 0.8155
O ×1 at 0.3422 0.2593 0.2464
O ×1 at 0.6797 0.7620 0.7519
O ×1 at 0.6618 0.7165 0.4775
O ×1 at 0.2758 0.2170 0.4752
O ×1 at 0.0255 0.9021 0.0556
O ×1 at 0.1123 0.1063 0.8923
O ×1 at 0.8268 0.7871 0.0959
O ×1 at 0.0984 0.3672 0.9201
O ×1 at 0.3949 0.8958 0.3250
O ×1 at 0.6118 0.2373 0.7999
O ×1 at 0.9895 0.7020 0.7110
O ×1 at 0.9930 0.2651 0.2470
O ×1 at 0.4604 0.6655 0.1452
O ×1 at 0.3598 0.4000 0.7459
O ×1 at 0.7271 0.4168 0.4423
O ×1 at 0.2059 0.5376 0.5397
O ×1 at 0.9820 0.1518 0.5770
O ×1 at 0.0225 0.7948 0.4375
O ×1 at 0.5908 0.1846 0.5082
O ×1 at 0.3988 0.7976 0.5323
O ×1 at 0.4866 0.4852 0.5432
O ×1 at 0.4531 0.9574 0.2323
O ×1 at 0.6970 0.2481 0.9456
O ×1 at 0.7705 0.4684 0.7368
O ×1 at 0.2460 0.5342 0.2871
O ×1 at 0.6140 0.1443 0.1672
O ×1 at 0.3957 0.8456 0.8217
Volume 622.7 Å³ per formula unit, formation energy −55.94 eV per formula unit

Na6OsN4
Space group P4_2/nmc (No. 137), 22 atoms in the conventional cell, origin choice 2
Cell: a = 7.550 Å, c = 5.464 Å
Na ×4 at 0.2500 0.2500 0.3986
Na ×8 at 0.4522 0.9522 0.2500
Os ×2 at 0.7500 0.2500 0.2500
N ×8 at 0.5219 0.2500 0.1059
Volume 155.7 Å³ per formula unit, formation energy 1.09 eV per formula unit

NaOs3N6
Space group P2_1/c (No. 14), 20 atoms in the conventional cell
Cell: a = 5.427 Å, b = 5.325 Å, c = 10.328 Å, β = 115.94 °
Na ×2 at 0.0000 0.5000 0.5000
Os ×4 at 0.1806 0.5043 0.2532
Os ×2 at 0.5000 0.0000 0.5000
N ×4 at 0.7070 0.0074 0.3825
N ×4 at 0.1729 0.8349 0.3288
N ×4 at 0.3419 0.3158 0.4086
Volume 134.2 Å³ per formula unit, formation energy 6.77 eV per formula unit

NaOsN2
Space group P2_1 (No. 4), 64 atoms in the conventional cell
Cell: a = 5.584 Å, b = 14.984 Å, c = 10.827 Å, β = 91.68 °
Na ×2 at 0.4980 0.4196 0.0100
Na ×2 at 0.0458 0.5715 0.5565
Na ×2 at 0.9623 0.5449 0.0043
Na ×2 at 0.4665 0.4603 0.4638
Na ×2 at 0.4355 0.3069 0.2646
Na ×2 at 0.9379 0.6839 0.2392
Na ×2 at 0.0554 0.6914 0.7808
Na ×2 at 0.5576 0.3216 0.7402
Os ×2 at 0.0469 0.3132 0.9944
Os ×2 at 0.5879 0.6954 0.4879
Os ×2 at 0.4404 0.6835 0.0135
Os ×2 at 0.9189 0.3232 0.4775
Os ×2 at 0.9247 0.4280 0.2754
Os ×2 at 0.4265 0.5736 0.2076
Os ×2 at 0.5640 0.5647 0.7463
Os ×2 at 0.0543 0.4166 0.7791
N ×2 at 0.6194 0.4632 0.2501
N ×2 at 0.1280 0.5311 0.2264
N ×2 at 0.8891 0.5345 0.7603
N ×2 at 0.3563 0.4757 0.7749
N ×2 at 0.0340 0.4406 0.4440
N ×2 at 0.5601 0.5670 0.0454
N ×2 at 0.4972 0.5946 0.5808
N ×2 at 0.8402 0.3909 0.9075
N ×2 at 0.0729 0.3540 0.1532
N ×2 at 0.5595 0.6484 0.3311
N ×2 at 0.4934 0.6649 0.8384
N ×2 at 0.0100 0.3388 0.6537
N ×2 at 0.1094 0.2246 0.4409
N ×2 at 0.6405 0.7733 0.0636
N ×2 at 0.4096 0.8009 0.5188
N ×2 at 0.8967 0.1993 0.9765
Volume 56.6 Å³ per formula unit, formation energy 1.52 eV per formula unit